# Ba3Co6Nd3O17 polymorphs (calculated, ±7 meV/atom)

a) C2/m, 342.0 Å³ per formula unit, energy above the lowest 3 meV/atom; a = 15.993 Å, b = 5.506 Å, c = 9.341 Å, β = 123.8 °
   Ba: 12 O at 2.69–3.01 Å
   Nd: 10 to 11 O at 2.47–2.80 Å
   Co: 5 to 6 O at 1.81–2.07 Å
   O: 2 Co at 1.81–2.07 Å, 0 to 4 Nd at 2.47–2.80 Å, 0 to 4 Ba at 2.69–3.01 Å
b) P-1, 342.3 Å³ per formula unit, energy above the lowest 0 meV/atom; a = 8.456 Å, b = 8.729 Å, c = 10.813 Å, α = 108.8 °, β = 106.6 °, γ = 101.8 °
   Ba: 12 O at 2.72–3.04 Å
   Nd: 10 to 11 O at 2.47–2.78 Å
   Co: 5 to 6 O at 1.83–2.13 Å
   O: 2 Co at 1.83–2.13 Å, 0 to 4 Nd at 2.47–2.78 Å, 0 to 4 Ba at 2.72–3.04 Å